Crystal structures (calculated, machine-learned potential, ±3 kJ/mol per atom)

### Li3Fe4P6O24
Space group P1 (No. 1), 37 atoms in the conventional cell
Cell: a = 8.147 Å, b = 8.161 Å, c = 8.535 Å, α = 89.81 °, β = 62.89 °, γ = 60.35 °
Li ×1 at 0.3509 0.9151 0.3270; neighbours 3 O at 1.89–1.98 Å
Li ×1 at 0.3466 0.5342 0.0303; neighbours 5 O at 1.96–2.47 Å
Li ×1 at 0.6823 0.0740 0.6648; neighbours 4 O at 1.91–2.23 Å
Fe ×1 at 0.1876 0.1665 0.9561; neighbours 6 O at 1.82–1.96 Å
Fe ×1 at 0.2135 0.6462 0.4316; neighbours 6 O at 1.90–2.06 Å
Fe ×1 at 0.8129 0.8475 0.0426; neighbours 6 O at 1.83–2.06 Å
Fe ×1 at 0.7908 0.3647 0.5762; neighbours 6 O at 1.91–2.06 Å
P ×1 at 0.2865 0.2584 0.2423; neighbours 4 O at 1.51–1.60 Å
P ×1 at 0.7198 0.5443 0.2408; neighbours 4 O at 1.49–1.58 Å
P ×1 at 0.2928 0.4557 0.7559; neighbours 4 O at 1.50–1.57 Å
P ×1 at 0.0175 0.0353 0.7474; neighbours 4 O at 1.50–1.55 Å
P ×1 at 0.7025 0.7632 0.7623; neighbours 4 O at 1.50–1.57 Å
P ×1 at 0.9907 0.9762 0.2503; neighbours 4 O at 1.52–1.57 Å
O ×1 at 0.1613 0.0264 0.1248; neighbours 1 P at 1.57 Å, 1 Fe at 1.84 Å
O ×1 at 0.1668 0.8884 0.5561; neighbours 1 P at 1.53 Å, 1 Li at 1.94 Å, 1 Fe at 2.02 Å
O ×1 at 0.2223 0.3072 0.0894; neighbours 1 P at 1.60 Å, 1 Fe at 1.82 Å, 1 Li at 2.47 Å
O ×1 at 0.5022 0.6253 0.2498; neighbours 1 P at 1.52 Å, 1 Li at 1.98 Å, 1 Fe at 2.06 Å
O ×1 at 0.0931 0.2928 0.4218; neighbours 1 P at 1.51 Å, 1 Fe at 1.94 Å
O ×1 at 0.1693 0.0088 0.8193; neighbours 1 P at 1.54 Å, 1 Fe at 1.84 Å
O ×1 at 0.8904 0.3521 0.0713; neighbours 1 P at 1.58 Å, 1 Fe at 1.83 Å
O ×1 at 0.4753 0.0463 0.1860; neighbours 1 P at 1.51 Å, 1 Li at 1.89 Å, 1 Fe at 2.06 Å
O ×1 at 0.3482 0.4051 0.2461; neighbours 1 P at 1.52 Å, 1 Fe at 1.97 Å, 1 Li at 2.12 Å
O ×1 at 0.1363 0.7659 0.2462; neighbours 1 P at 1.52 Å, 1 Li at 1.96 Å, 1 Fe at 2.04 Å
O ×1 at 0.7737 0.7026 0.2148; neighbours 1 P at 1.54 Å, 1 Fe at 1.90 Å
O ×1 at 0.7116 0.4932 0.4113; neighbours 1 P at 1.49 Å, 1 Fe at 1.91 Å
O ×1 at 0.3049 0.4939 0.5796; neighbours 1 P at 1.50 Å, 1 Fe at 1.90 Å
O ×1 at 0.8842 0.2424 0.7434; neighbours 1 P at 1.50 Å, 1 Fe at 1.96 Å
O ×1 at 0.2327 0.2979 0.7811; neighbours 1 P at 1.57 Å, 1 Fe at 1.84 Å
O ×1 at 0.6404 0.6226 0.7422; neighbours 1 P at 1.50 Å, 1 Fe at 1.96 Å
O ×1 at 0.1340 0.6391 0.9191; neighbours 1 P at 1.52 Å, 1 Fe at 1.99 Å, 1 Li at 2.16 Å
O ×1 at 0.5101 0.9804 0.8220; neighbours 1 P at 1.55 Å, 1 Li at 1.92 Å, 1 Fe at 1.96 Å
O ×1 at 0.8393 0.9990 0.1818; neighbours 1 P at 1.53 Å, 1 Fe at 1.87 Å
O ×1 at 0.8937 0.7468 0.5887; neighbours 1 P at 1.53 Å, 1 Fe at 1.99 Å, 1 Li at 2.23 Å
O ×1 at 0.5137 0.3636 0.7476; neighbours 1 P at 1.53 Å, 2 Li at 1.97–2.18 Å, 1 Fe at 2.06 Å
O ×1 at 0.7661 0.7145 0.9127; neighbours 1 P at 1.57 Å, 1 Fe at 1.83 Å
O ×1 at 0.8533 0.1127 0.4429; neighbours 1 P at 1.52 Å, 1 Li at 1.91 Å, 1 Fe at 2.06 Å
O ×1 at 0.8453 0.9885 0.8719; neighbours 1 P at 1.55 Å, 1 Fe at 1.86 Å
Volume 420.4 Å³ per formula unit, formation energy -7652 kJ/mol

### LiFe2P2O9
Space group Pnma (No. 62), 56 atoms in the conventional cell
Cell: a = 13.702 Å, b = 6.258 Å, c = 7.443 Å
Li ×4 at 0.2666 0.7500 0.9435; neighbours 5 O at 1.99–2.31 Å
Fe ×4 at 0.3796 0.7500 0.3470; neighbours 6 O at 1.78–2.04 Å
Fe ×4 at 0.5000 0.5000 0.0000; neighbours 6 O at 1.98–2.03 Å
P ×4 at 0.4340 0.2500 0.3542; neighbours 4 O at 1.50–1.56 Å
P ×4 at 0.1936 0.7500 0.3862; neighbours 4 O at 1.52–1.57 Å
O ×8 at 0.8656 0.0460 0.5884; neighbours 1 P at 1.52 Å, 1 Fe at 1.98 Å, 1 Li at 2.31 Å
O ×4 at 0.9870 0.2500 0.3319; neighbours 1 P at 1.56 Å, 2 Fe at 2.01 Å
O ×4 at 0.4514 0.7500 0.1479; neighbours 3 Fe at 1.78–2.03 Å
O ×4 at 0.2513 0.7500 0.2089; neighbours 1 P at 1.54 Å, 1 Li at 1.99 Å, 1 Fe at 2.04 Å
O ×8 at 0.8651 0.4404 0.1405; neighbours 1 P at 1.52 Å, 1 Fe at 1.95 Å, 1 Li at 2.25 Å
O ×4 at 0.4908 0.7500 0.5000; neighbours 1 P at 1.50 Å, 1 Fe at 1.90 Å
O ×4 at 0.2186 0.2500 0.0223; neighbours 1 P at 1.57 Å, 1 Fe at 1.87 Å
Volume 159.5 Å³ per formula unit, formation energy -2850 kJ/mol

### Li5Fe5P6O24
Space group P1 (No. 1), 40 atoms in the conventional cell
Cell: a = 8.307 Å, b = 8.321 Å, c = 8.500 Å, α = 61.69 °, β = 61.52 °, γ = 62.76 °
Li ×1 at 0.1618 0.1509 0.1919; neighbours 4 O at 1.87–2.43 Å
Li ×1 at 0.2329 0.6498 0.8682; neighbours 5 O at 2.03–2.11 Å
Li ×1 at 0.8067 0.3234 0.1419; neighbours 5 O at 1.92–2.37 Å
Li ×1 at 0.3252 0.1551 0.8394; neighbours 4 O at 1.88–2.19 Å
Li ×1 at 0.1217 0.7904 0.3368; neighbours 4 O at 1.84–2.17 Å
Fe ×1 at 0.9938 0.0035 0.0025; neighbours 6 O at 2.06–2.24 Å
Fe ×1 at 0.6448 0.6490 0.6460; neighbours 6 O at 1.91–2.05 Å
Fe ×1 at 0.5145 0.5011 0.4894; neighbours 6 O at 2.07–2.32 Å
Fe ×1 at 0.8579 0.8573 0.8449; neighbours 6 O at 1.91–2.13 Å
Fe ×1 at 0.3603 0.3455 0.3431; neighbours 6 O at 1.88–2.17 Å
P ×1 at 0.9495 0.5459 0.2477; neighbours 4 O at 1.50–1.56 Å
P ×1 at 0.5671 0.2439 0.9521; neighbours 4 O at 1.51–1.55 Å
P ×1 at 0.2503 0.9337 0.5361; neighbours 4 O at 1.49–1.57 Å
P ×1 at 0.7355 0.0486 0.4703; neighbours 4 O at 1.51–1.57 Å
P ×1 at 0.4398 0.7469 0.0346; neighbours 4 O at 1.52–1.56 Å
P ×1 at 0.0502 0.4660 0.7410; neighbours 4 O at 1.51–1.56 Å
O ×1 at 0.5499 0.3098 0.1020; neighbours 1 P at 1.54 Å, 1 Fe at 1.96 Å, 1 Li at 2.37 Å
O ×1 at 0.3239 0.1041 0.4488; neighbours 1 P at 1.52 Å, 1 Fe at 1.88 Å
O ×1 at 0.1156 0.4979 0.3108; neighbours 1 P at 1.53 Å, 1 Fe at 1.91 Å
O ×1 at 0.9684 0.7298 0.0718; neighbours 1 P at 1.56 Å, 1 Li at 2.10 Å, 2 Fe at 2.13–2.15 Å
O ×1 at 0.9615 0.3869 0.2012; neighbours 1 P at 1.50 Å, 2 Li at 1.91 Å
O ×1 at 0.7521 0.5972 0.3980; neighbours 1 P at 1.54 Å, 2 Fe at 2.04–2.13 Å
O ×1 at 0.7495 0.0680 0.9501; neighbours 1 P at 1.55 Å, 2 Fe at 1.99–2.06 Å
O ×1 at 0.6039 0.3937 0.7507; neighbours 1 P at 1.55 Å, 2 Fe at 2.00–2.32 Å
O ×1 at 0.8107 0.0288 0.6118; neighbours 1 P at 1.52 Å, 1 Fe at 1.91 Å
O ×1 at 0.4038 0.7333 0.5808; neighbours 1 P at 1.57 Å, 2 Fe at 2.05–2.07 Å, 1 Li at 2.11 Å
O ×1 at 0.8907 0.0208 0.2840; neighbours 1 P at 1.53 Å, 2 Li at 2.05–2.14 Å, 1 Fe at 2.18 Å
O ×1 at 0.6236 0.7915 0.9699; neighbours 1 P at 1.52 Å, 1 Fe at 1.92 Å
O ×1 at 0.3908 0.1998 0.9954; neighbours 1 P at 1.51 Å, 2 Li at 1.88–1.90 Å
O ×1 at 0.1028 0.9372 0.7357; neighbours 1 P at 1.55 Å, 2 Fe at 2.07–2.24 Å, 1 Li at 2.10 Å
O ×1 at 0.6046 0.2613 0.4149; neighbours 1 P at 1.57 Å, 2 Fe at 2.08–2.11 Å, 1 Li at 2.10 Å
O ×1 at 0.1792 0.9323 0.4056; neighbours 1 P at 1.49 Å, 2 Li at 1.84–1.87 Å
O ×1 at 0.4081 0.6079 0.2425; neighbours 1 P at 1.56 Å, 2 Fe at 2.09–2.29 Å, 1 Li at 2.15 Å
O ×1 at 0.2585 0.9233 0.0376; neighbours 1 P at 1.55 Å, 3 Li at 1.97–2.43 Å, 1 Fe at 2.11 Å
O ×1 at 0.2580 0.4009 0.6057; neighbours 1 P at 1.56 Å, 1 Li at 2.14 Å, 2 Fe at 2.17–2.25 Å
O ×1 at 0.0491 0.6100 0.8050; neighbours 1 P at 1.53 Å, 1 Fe at 2.01 Å, 1 Li at 2.04 Å
O ×1 at 0.0134 0.2838 0.9056; neighbours 1 P at 1.53 Å, 2 Li at 1.98–2.19 Å, 1 Fe at 2.13 Å
O ×1 at 0.9023 0.5681 0.6422; neighbours 1 P at 1.51 Å, 1 Fe at 1.91 Å
O ×1 at 0.6158 0.9145 0.5655; neighbours 1 P at 1.51 Å, 1 Fe at 1.91 Å
O ×1 at 0.4519 0.6645 0.9017; neighbours 1 P at 1.52 Å, 1 Fe at 2.02 Å, 1 Li at 2.03 Å
Volume 433.8 Å³ per formula unit, formation energy -8963 kJ/mol

### LiFePO4
Space group P2_13 (No. 198), 28 atoms in the conventional cell
Cell: a = 7.087 Å
Li ×4 at 0.6964 0.1964 0.3036; neighbours 4 O at 1.82–1.96 Å
Fe ×4 at 0.2468 0.2468 0.2468; neighbours 3 O at 1.94 Å
P ×4 at 0.5333 0.5333 0.5333; neighbours 4 O at 1.49–1.55 Å
O ×4 at 0.6550 0.6550 0.6550; neighbours 1 P at 1.49 Å, 1 Li at 1.82 Å
O ×12 at 0.4699 0.1062 0.1732; neighbours 1 P at 1.55 Å, 1 Fe at 1.94 Å, 1 Li at 1.96 Å
Volume 89.0 Å³ per formula unit, formation energy -1526 kJ/mol

### Li2FeP2O7
Space group P2_1/c (No. 14), 48 atoms in the conventional cell
Cell: a = 5.039 Å, b = 13.424 Å, c = 9.069 Å, β = 121.01 °
Li ×4 at 0.5396 0.8998 0.3623; neighbours 4 O at 1.95–2.18 Å
Li ×4 at 0.9213 0.6951 0.6712; neighbours 4 O at 1.87–2.02 Å
Fe ×4 at 0.5204 0.8399 0.7349; neighbours 5 O at 2.03–2.16 Å
P ×4 at 0.7732 0.1740 0.0302; neighbours 4 O at 1.51–1.59 Å
P ×4 at 0.9815 0.4742 0.7782; neighbours 4 O at 1.49–1.63 Å
O ×4 at 0.8065 0.0584 0.0758; neighbours 2 P at 1.59–1.63 Å
O ×4 at 0.7631 0.8971 0.6230; neighbours 1 P at 1.53 Å, 1 Li at 2.03 Å, 1 Fe at 2.10 Å
O ×4 at 0.0754 0.2957 0.5430; neighbours 1 P at 1.52 Å, 1 Li at 1.95 Å, 1 Fe at 2.08 Å
O ×4 at 0.2760 0.7263 0.3377; neighbours 1 P at 1.51 Å, 1 Li at 1.95 Å, 1 Fe at 2.09 Å
O ×4 at 0.4968 0.3118 0.3494; neighbours 1 P at 1.52 Å, 2 Li at 2.02–2.18 Å, 1 Fe at 2.16 Å
O ×4 at 0.7272 0.0318 0.3223; neighbours 1 P at 1.53 Å, 1 Fe at 2.03 Å, 1 Li at 2.13 Å
O ×4 at 0.1051 0.9240 0.2848; neighbours 1 P at 1.49 Å, 2 Li at 1.87–1.95 Å
Volume 131.5 Å³ per formula unit, formation energy -2832 kJ/mol

### LiFe2P2O8
Space group Pca2_1 (No. 29), 52 atoms in the conventional cell
Cell: a = 10.240 Å, b = 5.052 Å, c = 13.444 Å
Li ×4 at 0.7251 0.0592 0.7509; neighbours 4 O at 1.95–2.02 Å
Fe ×4 at 0.5347 0.5668 0.7528; neighbours 4 O at 1.83–1.89 Å
Fe ×4 at 0.7235 0.0685 0.0003; neighbours 4 O at 1.98–2.03 Å
P ×4 at 0.5280 0.9363 0.3787; neighbours 4 O at 1.50–1.57 Å
P ×4 at 0.7189 0.5601 0.1256; neighbours 4 O at 1.51–1.57 Å
O ×4 at 0.4846 0.3629 0.8589; neighbours 1 P at 1.54 Å, 1 Fe at 1.83 Å
O ×4 at 0.5354 0.9935 0.9761; neighbours 1 P at 1.50 Å, 1 Fe at 1.99 Å
O ×4 at 0.5466 0.9268 0.7904; neighbours 1 P at 1.57 Å, 1 Fe at 1.89 Å, 1 Li at 2.02 Å
O ×4 at 0.5767 0.4835 0.1474; neighbours 1 P at 1.54 Å, 1 Fe at 1.84 Å
O ×4 at 0.6717 0.0190 0.3740; neighbours 1 P at 1.53 Å, 1 Li at 1.97 Å, 1 Fe at 2.02 Å
O ×4 at 0.7408 0.4468 0.5267; neighbours 1 P at 1.51 Å, 1 Fe at 1.98 Å
O ×4 at 0.6999 0.4366 0.7130; neighbours 1 P at 1.57 Å, 1 Fe at 1.89 Å, 1 Li at 1.99 Å
O ×4 at 0.7399 0.8603 0.1291; neighbours 1 P at 1.53 Å, 1 Li at 1.95 Å, 1 Fe at 2.03 Å
Volume 173.9 Å³ per formula unit, formation energy -2815 kJ/mol

### LiFePO4
Space group P-1 (No. 2), 28 atoms in the conventional cell
Cell: a = 5.156 Å, b = 7.693 Å, c = 8.317 Å, α = 83.88 °, β = 87.26 °, γ = 76.88 °
Li ×2 at 0.7510 0.8077 0.8960; neighbours 4 O at 1.92–1.96 Å
Li ×2 at 0.6946 0.3183 0.5701; neighbours 5 O at 1.94–2.25 Å
Fe ×2 at 0.8024 0.0391 0.2860; neighbours 4 O at 1.96–2.04 Å
Fe ×2 at 0.8260 0.5532 0.2301; neighbours 4 O at 1.98–2.04 Å
P ×2 at 0.7519 0.7159 0.5565; neighbours 4 O at 1.53 Å
P ×2 at 0.7582 0.2096 0.9139; neighbours 4 O at 1.53 Å
O ×2 at 0.9192 0.8262 0.4488; neighbours 1 P at 1.54 Å, 1 Fe at 2.01 Å, 1 Li at 2.06 Å
O ×2 at 0.0016 0.7050 0.0685; neighbours 1 P at 1.55 Å, 1 Li at 1.96 Å, 1 Fe at 2.00 Å
O ×2 at 0.8831 0.6633 0.7223; neighbours 1 P at 1.54 Å, 1 Li at 1.92 Å, 1 Fe at 1.99 Å
O ×2 at 0.7366 0.5507 0.4717; neighbours 1 P at 1.54 Å, 2 Li at 1.94–2.25 Å, 1 Fe at 2.04 Å
O ×2 at 0.8518 0.0329 0.8356; neighbours 1 P at 1.54 Å, 1 Li at 1.93 Å, 1 Fe at 2.00 Å
O ×2 at 0.5565 0.3376 0.8018; neighbours 1 P at 1.53 Å, 1 Fe at 1.98 Å, 1 Li at 2.03 Å
O ×2 at 0.6273 0.1731 0.0797; neighbours 1 P at 1.53 Å, 1 Li at 1.92 Å, 1 Fe at 2.04 Å
O ×2 at 0.4632 0.8190 0.5757; neighbours 1 P at 1.53 Å, 1 Fe at 1.96 Å, 1 Li at 2.00 Å
Volume 79.8 Å³ per formula unit, formation energy -1575 kJ/mol

### LiFeP4O12
Space group Pbcn (No. 60), 72 atoms in the conventional cell
Cell: a = 12.833 Å, b = 7.317 Å, c = 9.511 Å
Li ×4 at 0.0000 0.9599 0.7500; neighbours 6 O at 1.86–2.39 Å
Fe ×4 at 0.0000 0.6271 0.2500; neighbours 6 O at 1.93–2.05 Å
P ×8 at 0.1343 0.6633 0.9430; neighbours 4 O at 1.48–1.58 Å
P ×8 at 0.1332 0.9263 0.4553; neighbours 4 O at 1.46–1.60 Å
O ×8 at 0.0703 0.6406 0.0708; neighbours 1 P at 1.48 Å, 1 Fe at 1.93 Å
O ×8 at 0.0768 0.0884 0.0883; neighbours 1 P at 1.46 Å, 1 Li at 1.86 Å
O ×8 at 0.1029 0.4419 0.3161; neighbours 1 P at 1.49 Å, 1 Fe at 1.99 Å
O ×8 at 0.0961 0.1739 0.8274; neighbours 1 P at 1.50 Å, 1 Fe at 2.05 Å, 1 Li at 2.13 Å
O ×8 at 0.1421 0.8693 0.8958; neighbours 2 P at 1.58–1.60 Å, 1 Li at 2.39 Å
O ×8 at 0.2492 0.6197 0.9883; neighbours 2 P at 1.57 Å
Volume 223.3 Å³ per formula unit, formation energy -4087 kJ/mol